# Crystal structures of PdAg (calculated, ±1.3 kJ/mol)

a) P-6m2, 31.0 Å³ per formula unit, energy above the lowest 2.2 kJ/mol; a = 2.784 Å, c = 4.615 Å
   Ag (0.667, 0.333, 0.000): 6 Ag at 2.78 Å, 6 Pd at 2.81 Å
   Pd (0.333, 0.667, 0.500): 6 Pd at 2.78 Å, 6 Ag at 2.81 Å
b) R-3m, 30.9 Å³ per formula unit, energy above the lowest 0.0 kJ/mol; a = 2.790 Å, c = 13.753 Å
   Ag (0.333, 0.667, 0.667): 6 Ag at 2.79 Å, 6 Pd at 2.80 Å
   Pd (0.667, 0.333, 0.833): 6 Pd at 2.79 Å, 6 Ag at 2.80 Å

---

# Crystal structures of PdAg3 (±7 meV/atom)

1) P6_3/mmc, 64.4 Å³ per formula unit, relative energy 6 meV/atom; a = 5.664 Å, c = 4.632 Å
   Ag (0.832, 0.168, 0.750): 8 Ag at 2.81–2.85 Å, 4 Pd at 2.83 Å
   Pd (0.667, 0.333, 0.250): 12 Ag at 2.83 Å
2) I4/mmm, 64.2 Å³ per formula unit, relative energy 0 meV/atom; a = 4.030 Å, c = 7.904 Å
   Ag (0.000, 0.500, 0.250): 4 Pd at 2.82 Å, 8 Ag at 2.82–2.85 Å
   Ag (0.000, 0.000, 0.500): 8 Ag at 2.82 Å, 4 Pd at 2.85 Å
   Pd (0.000, 0.000, 0.000): 12 Ag at 2.82–2.85 Å

---

# Crystal structures of PdAl (±1.3 kJ/mol)

A) R-3, 28.2 Å³ per formula unit, relative energy 1.4 kJ/mol; a = 15.572 Å, c = 5.241 Å
   Al (0.402, 0.556, 0.498): 7 Pd at 2.57–2.63 Å, 6 Al at 2.91–3.02 Å
   Al (0.347, 0.096, 0.499): 7 Pd at 2.58–2.62 Å, 6 Al at 2.91–3.01 Å
   Al (0.667, 0.333, 0.833): 8 Pd at 2.58–2.62 Å, 6 Al at 3.00 Å
   Pd (0.111, 0.179, 0.334): 7 Al at 2.58–2.63 Å, 6 Pd at 2.92–3.00 Å
   Pd (0.237, 0.917, 0.665): 7 Al at 2.57–2.62 Å, 6 Pd at 2.92–3.01 Å
   Pd (0.667, 0.333, 0.333): 8 Al at 2.60–2.62 Å, 6 Pd at 3.00 Å

B) Pm-3m, 28.0 Å³ per formula unit, relative energy 8.4 kJ/mol; a = 3.038 Å
   Al (0.000, 0.000, 0.000): 8 Pd at 2.63 Å
   Pd (0.500, 0.500, 0.500): 8 Al at 2.63 Å, 6 Pd at 3.04 Å

C) P2_13, 28.3 Å³ per formula unit, relative energy 0.0 kJ/mol; a = 4.840 Å
   Al (0.344, 0.344, 0.344): 7 Pd at 2.54–2.64 Å, 6 Al at 2.99 Å
   Pd (0.647, 0.647, 0.647): 7 Al at 2.54–2.64 Å, 6 Pd at 2.98 Å

---

# Crystal structures of PdAlO3 (±7 meV/atom)

1) P-1, 54.2 Å³ per formula unit, relative energy 50 meV/atom
   Al: 4 O at 1.74–1.80 Å
   Pd: 6 O at 1.98–2.26 Å
   O: 1 to 2 Al at 1.74–1.80 Å, 1 to 3 Pd at 1.98–2.26 Å
2) C2/c, 50.6 Å³ per formula unit, relative energy 0 meV/atom
   Al: 5 O at 1.80–1.91 Å
   Pd: 6 O at 2.03–2.25 Å
   O: 1 to 3 Al at 1.80–1.91 Å, 0 to 3 Pd at 2.03–2.25 Å